# Relaxed crystal structures (calculated, machine-learned potential, ±1.2 kcal/mol per atom)

LaFe2P2
Space group I4/mmm (No. 139), 10 atoms in the conventional cell
Cell: a = 3.828 Å, c = 10.826 Å
La ×2 at 0.5000 0.5000 0.5000; neighbours 10 P at 3.14–3.83 Å, 8 Fe at 3.31 Å, 4 La at 3.83 Å
Fe ×4 at 0.5000 0.0000 0.7500; neighbours 4 P at 2.22 Å, 4 Fe at 2.71 Å, 4 La at 3.31 Å
P ×4 at 0.0000 0.0000 0.6462; neighbours 4 Fe at 2.22 Å, 5 La at 3.14–3.83 Å
Volume 79.3 Å³ per formula unit, formation energy -112 kcal/mol

---

La6Fe13Pb
Space group I4/mcm (No. 140), 80 atoms in the conventional cell
Cell: a = 8.122 Å, c = 24.002 Å
La ×8 at 0.0000 0.0000 0.1056; neighbours 12 Fe at 3.10–3.29 Å, 1 Pb at 3.47 Å, 5 La at 3.59–5.07 Å
La ×16 at 0.1625 0.6625 0.3151; neighbours 4 Fe at 3.08–3.43 Å, 2 Pb at 3.42 Å, 10 La at 3.59–4.30 Å
Fe ×4 at 0.5000 0.0000 0.0000; neighbours 12 Fe at 2.43–2.53 Å
Fe ×16 at 0.2089 0.0667 0.0000; neighbours 10 Fe at 2.43–2.64 Å, 2 La at 3.10 Å
Fe ×16 at 0.1783 0.6783 0.4432; neighbours 9 Fe at 2.46–2.72 Å, 3 La at 3.08–3.21 Å
Fe ×16 at 0.3868 0.8868 0.4094; neighbours 7 Fe at 2.53–2.64 Å, 5 La at 3.21–3.43 Å
Pb ×4 at 0.5000 0.5000 0.2500; neighbours 10 La at 3.42–3.47 Å
Volume 395.8 Å³ per formula unit, formation energy -30 kcal/mol
Same arrangement of atoms: La6Co13Sn, La6Fe13Sn, La6Co13Pb, La6Co13In

---

La3Fe2S7
Space group P6_3 (No. 173), 24 atoms in the conventional cell
Cell: a = 10.216 Å, c = 5.881 Å
La ×6 at 0.8616 0.2356 0.2304; neighbours 8 S at 2.86–3.31 Å
Fe ×2 at 0.3333 0.6667 0.1463; neighbours 4 S at 2.22–2.26 Å
Fe ×2 at 0.0000 0.0000 0.4961; neighbours 6 S at 2.53–2.57 Å
S ×6 at 0.9013 0.4838 0.5049; neighbours 1 Fe at 2.26 Å, 3 La at 2.86–2.98 Å
S ×2 at 0.3333 0.6667 0.5240; neighbours 1 Fe at 2.22 Å, 3 La at 2.90 Å
S ×6 at 0.9139 0.1470 0.7513; neighbours 2 Fe at 2.53–2.57 Å, 4 La at 2.93–3.31 Å
Volume 265.8 Å³ per formula unit, formation energy -483 kcal/mol

---

La12Fe11S30
Space group Cm (No. 8), 106 atoms in the conventional cell
Cell: a = 49.357 Å, b = 3.960 Å, c = 11.252 Å, β = 92.15 °
La ×2 at 0.8730 0.0000 0.9354; neighbours 8 S at 2.91–3.11 Å
La ×2 at 0.6267 0.5000 0.4507; neighbours 8 S at 2.85–3.30 Å
La ×2 at 0.5402 0.0000 0.9321; neighbours 8 S at 2.88–3.07 Å
La ×2 at 0.9593 0.5000 0.4411; neighbours 8 S at 2.92–3.09 Å
La ×2 at 0.8759 0.0000 0.5481; neighbours 8 S at 2.89–3.12 Å
La ×2 at 0.6258 0.5000 0.0537; neighbours 9 S at 2.90–3.66 Å
La ×2 at 0.5432 0.0000 0.5471; neighbours 8 S at 2.88–3.20 Å
La ×2 at 0.9593 0.5000 0.0616; neighbours 9 S at 2.92–3.59 Å
La ×2 at 0.7908 0.0000 0.0440; neighbours 8 S at 2.89–3.12 Å
La ×2 at 0.7070 0.5000 0.5370; neighbours 8 S at 2.84–3.10 Å
La ×2 at 0.7925 0.0000 0.4288; neighbours 8 S at 2.93–3.14 Å
La ×2 at 0.7039 0.5000 0.9175; neighbours 8 S at 2.93–3.04 Å
Fe ×2 at 0.9795 0.0000 0.7067; neighbours 4 S at 2.28–2.39 Å
Fe ×2 at 0.5269 0.5000 0.2211; neighbours 5 S at 2.29–2.66 Å
Fe ×2 at 0.8999 0.0000 0.2566; neighbours 6 S at 2.42–2.65 Å
Fe ×2 at 0.6049 0.5000 0.7576; neighbours 6 S at 2.19–2.69 Å
Fe ×2 at 0.9324 0.5000 0.7701; neighbours 6 S at 2.45–2.69 Å
Fe ×2 at 0.5710 0.0000 0.2495; neighbours 6 S at 2.34–3.03 Å
Fe ×2 at 0.6934 0.0000 0.2048; neighbours 5 S at 2.27–2.78 Å
Fe ×2 at 0.8104 0.5000 0.6990; neighbours 4 S at 2.28–2.37 Å
Fe ×2 at 0.8579 0.5000 0.2082; neighbours 5 S at 2.28–2.96 Å
Fe ×2 at 0.7646 0.0000 0.7548; neighbours 6 S at 2.40–2.69 Å
Fe ×2 at 0.7335 0.5000 0.2432; neighbours 6 S at 2.44–2.68 Å
S ×2 at 0.6005 0.0000 0.6061; neighbours 2 Fe at 2.62 Å, 3 La at 2.88–2.97 Å
S ×2 at 0.8983 0.5000 0.1031; neighbours 3 Fe at 2.36–2.63 Å, 3 La at 2.98–3.06 Å
S ×2 at 0.9316 0.0000 0.9109; neighbours 2 Fe at 2.54 Å, 3 La at 2.91 Å
S ×2 at 0.5664 0.5000 0.3882; neighbours 3 Fe at 2.54–2.66 Å, 3 La at 2.93–3.03 Å
S ×2 at 0.9356 0.0000 0.6096; neighbours 3 Fe at 2.39–2.69 Å, 3 La at 3.00 Å
S ×2 at 0.5659 0.5000 0.1016; neighbours 3 Fe at 2.39–2.59 Å, 3 La at 3.00–3.03 Å
S ×2 at 0.6680 0.0000 0.0225; neighbours 1 Fe at 2.36 Å, 4 La at 2.90–2.93 Å
S ×2 at 0.8324 0.5000 0.5198; neighbours 1 Fe at 2.32 Å, 4 La at 2.93–2.95 Å
S ×2 at 0.7160 0.0000 0.7348; neighbours 1 Fe at 2.40 Å, 4 La at 2.93–3.00 Å
S ×2 at 0.7828 0.5000 0.2390; neighbours 1 Fe at 2.44 Å, 4 La at 2.94–2.99 Å
S ×2 at 0.7336 0.0000 0.3840; neighbours 3 Fe at 2.54–2.78 Å, 3 La at 2.93–2.96 Å
S ×2 at 0.7639 0.5000 0.8943; neighbours 2 Fe at 2.53 Å, 3 La at 2.89–2.98 Å
S ×2 at 0.9993 0.0000 0.5242; neighbours 1 Fe at 2.31 Å, 4 La at 2.93 Å
S ×2 at 0.5022 0.5000 0.0336; neighbours 1 Fe at 2.39 Å, 4 La at 2.93–2.98 Å
S ×2 at 0.9838 0.5000 0.8068; neighbours 3 Fe at 2.28–2.56 Å, 2 La at 3.07–3.15 Å
S ×2 at 0.5109 0.0000 0.2944; neighbours 3 Fe at 2.29–3.03 Å, 3 La at 3.09–3.59 Å
S ×2 at 0.6658 0.0000 0.5198; neighbours 4 La at 2.84 Å
S ×2 at 0.8342 0.5000 0.0239; neighbours 1 Fe at 2.34 Å, 4 La at 2.93–2.95 Å
S ×2 at 0.6184 0.0000 0.2510; neighbours 1 Fe at 2.34 Å, 4 La at 3.01 Å
S ×2 at 0.8829 0.5000 0.7471; neighbours 1 Fe at 2.45 Å, 4 La at 2.95–3.00 Å
S ×2 at 0.8473 0.0000 0.2962; neighbours 3 Fe at 2.28–2.65 Å, 2 La at 3.12–3.14 Å
S ×2 at 0.6489 0.5000 0.7919; neighbours 1 Fe at 2.19 Å, 2 La at 3.01–3.20 Å
S ×2 at 0.8172 0.0000 0.7968; neighbours 3 Fe at 2.28–2.62 Å, 2 La at 3.11 Å
S ×2 at 0.6802 0.5000 0.2836; neighbours 3 Fe at 2.27–2.68 Å, 3 La at 3.10–3.66 Å
S ×2 at 0.9489 0.0000 0.2523; neighbours 1 Fe at 2.42 Å, 4 La at 2.94–2.98 Å
S ×2 at 0.5503 0.5000 0.7458; neighbours 1 Fe at 2.69 Å, 4 La at 2.94–3.00 Å
S ×2 at 0.5980 0.0000 0.9049; neighbours 2 Fe at 2.61 Å, 3 La at 2.88–2.91 Å
S ×2 at 0.9006 0.5000 0.3997; neighbours 3 Fe at 2.55–2.96 Å, 3 La at 2.89–2.92 Å
S ×2 at 0.7315 0.0000 0.0875; neighbours 3 Fe at 2.34–2.64 Å, 3 La at 2.99–3.04 Å
S ×2 at 0.7680 0.5000 0.5936; neighbours 3 Fe at 2.37–2.69 Å, 3 La at 3.00–3.06 Å
Volume 1098.7 Å³ per formula unit, formation energy -1942 kcal/mol

---

LaFeSb2
Space group P4/nmm (No. 129), 8 atoms in the conventional cell, origin choice 2
Cell: a = 4.252 Å, c = 10.882 Å
La ×2 at 0.7500 0.7500 0.7632; neighbours 8 Sb at 3.24–3.34 Å, 4 Fe at 3.57 Å, 4 La at 4.25 Å
Fe ×2 at 0.2500 0.7500 0.5000; neighbours 4 Sb at 2.69 Å, 4 Fe at 3.01 Å, 4 La at 3.57 Å
Sb ×2 at 0.2500 0.7500 0.0000; neighbours 4 Sb at 3.01 Å, 4 La at 3.34 Å
Sb ×2 at 0.7500 0.7500 0.3484; neighbours 4 Fe at 2.69 Å, 4 La at 3.24 Å
Volume 98.4 Å³ per formula unit, formation energy -67 kcal/mol
Same arrangement of atoms: HoCuAs2, UCuAs2, YCuAs2, ZrNiP2

---

LaFe4Sb12
Space group Im-3 (No. 204), 34 atoms in the conventional cell
Cell: a = 9.094 Å
La ×2 at 0.5000 0.5000 0.5000; neighbours 12 Sb at 3.40 Å, 8 Fe at 3.94 Å
Fe ×8 at 0.7500 0.7500 0.2500; neighbours 6 Sb at 2.54 Å, 2 La at 3.94 Å
Sb ×24 at 0.0000 0.8386 0.6629; neighbours 2 Fe at 2.54 Å, 2 Sb at 2.94–2.96 Å, 1 La at 3.40 Å
Volume 376.0 Å³ per formula unit, formation energy -102 kcal/mol
Same arrangement of atoms: NdOs4Sb12, LaRu4Sb12, NdOs4As12, YbFe4Sb12